Relaxed crystal structure (calculated, ±5 kJ/mol per atom)

### MgSmRh2
Space group Fm-3m (No. 225), 16 atoms in the conventional cell
Cell: a = 6.556 Å
Sm ×4 at 0.0000 0.0000 0.0000
Mg ×4 at 0.5000 0.0000 0.0000
Rh ×8 at 0.7500 0.7500 0.2500
Volume 70.4 Å³ per formula unit, formation energy -232 kJ/mol